Crystal structures (computed, from a machine-learned potential, ±0.05 eV per atom)

### Na2Zn2SiGe2S5O24
Space group P1 (No. 1), 108 atoms in the conventional cell
Cell: a = 8.151 Å, b = 8.165 Å, c = 21.942 Å, α = 89.55 °, β = 89.29 °, γ = 60.31 °
Na: neighbours 6 to 7 O at 2.19–3.05 Å
Zn: neighbours 4 to 6 O at 1.83–2.20 Å
Si: neighbours 4 O at 1.57–1.67 Å
Ge: neighbours 6 O at 1.71–2.02 Å
S: neighbours 4 O at 1.43–1.55 Å
O: neighbours 0 to 1 Si at 1.57–1.67 Å, 0 to 1 Zn at 1.83–2.20 Å, 0 to 2 Na at 2.19–3.05 Å, 0 to 1 S at 1.43–1.55 Å, 0 to 1 Ge at 1.71–2.02 Å
Volume 422.8 Å³ per formula unit, formation energy -65.60 eV per formula unit

### NaLiCoPO4F
Space group Pnma (No. 62), 72 atoms in the conventional cell
Cell: a = 10.905 Å, b = 6.232 Å, c = 11.283 Å
Na ×8 at 0.2217 0.0072 0.6534
Li ×4 at 0.2710 0.2500 0.4103
Li ×4 at 0.9475 0.2500 0.7323
Co ×4 at 0.0000 0.0000 0.0000
Co ×4 at 0.0000 0.0000 0.5000
P ×4 at 0.0425 0.2500 0.2572
P ×4 at 0.2473 0.2500 0.9223
O ×8 at 0.1810 0.0468 0.9648
O ×4 at 0.2683 0.2500 0.7901
O ×4 at 0.1821 0.2500 0.2594
O ×4 at 0.3749 0.2500 0.9863
O ×4 at 0.4936 0.2500 0.3716
O ×8 at 0.0070 0.5458 0.6803
F ×4 at 0.1279 0.2500 0.5255
F ×4 at 0.4430 0.2500 0.6065
Volume 95.9 Å³ per formula unit, formation energy -22.31 eV per formula unit

### CsMg30BO31
Space group P1 (No. 1), 63 atoms in the conventional cell
Cell: a = 8.523 Å, b = 8.534 Å, c = 8.627 Å, α = 90.21 °, β = 90.29 °, γ = 90.29 °
Cs: neighbours 12 O at 2.43–3.80 Å
Mg: neighbours 4 to 6 O at 1.82–2.42 Å
B: neighbours 3 O at 1.38–1.42 Å
O: neighbours 4 to 6 Mg at 1.82–2.42 Å, 0 to 1 Cs at 2.43–3.80 Å, 0 to 1 B at 1.38–1.42 Å
Volume 627.5 Å³ per formula unit, formation energy -179.01 eV per formula unit

### Cs2AlN5O15
Space group P3_121 (No. 152), 69 atoms in the conventional cell
Cell: a = 10.938 Å, c = 9.621 Å
Cs ×3 at 0.0000 0.7040 0.6667
Cs ×3 at 0.4621 0.4621 0.5000
Al ×3 at 0.6845 0.6845 0.0000
N ×6 at 0.7557 0.6566 0.2801
N ×6 at 0.7532 0.3188 0.5837
N ×3 at 0.9022 0.9022 0.0000
O ×6 at 0.1967 0.3728 0.3066
O ×6 at 0.1312 0.3684 0.5187
O ×6 at 0.4923 0.1087 0.2557
O ×3 at 0.0118 0.0118 0.0000
O ×6 at 0.2066 0.0875 0.2639
O ×6 at 0.6066 0.3064 0.9203
O ×6 at 0.2938 0.9757 0.6493
O ×6 at 0.8103 0.4973 0.9076
Volume 332.3 Å³ per formula unit, formation energy -21.53 eV per formula unit

### Mg9Si5
Space group P1 (No. 1), 28 atoms in the conventional cell
Cell: a = 7.139 Å, b = 7.141 Å, c = 12.567 Å, α = 90.01 °, β = 96.08 °, γ = 119.94 °
Mg ×1 at 0.5850 0.4755 0.6446
Mg ×1 at 0.8004 0.0867 0.6433
Mg ×1 at 0.2027 0.9089 0.6411
Mg ×1 at 0.8957 0.4707 0.4998
Mg ×1 at 0.2227 0.2461 0.8091
Mg ×1 at 0.1509 0.2293 0.4567
Mg ×1 at 0.2403 0.2142 0.1416
Mg ×1 at 0.6190 0.4584 0.9748
Mg ×1 at 0.6174 0.8042 0.1219
Mg ×1 at 0.1027 0.8492 0.3348
Mg ×1 at 0.0553 0.6169 0.1152
Mg ×1 at 0.8563 0.1867 0.9725
Mg ×1 at 0.6674 0.0055 0.3409
Mg ×1 at 0.3412 0.9490 0.9666
Mg ×1 at 0.5958 0.4341 0.3266
Mg ×1 at 0.4970 0.7638 0.8045
Mg ×1 at 0.4200 0.7245 0.4913
Mg ×1 at 0.9824 0.5208 0.8026
Si ×1 at 0.9455 0.8705 0.9958
Si ×1 at 0.9578 0.3985 0.2964
Si ×1 at 0.8340 0.8122 0.4981
Si ×1 at 0.8977 0.8404 0.7936
Si ×1 at 0.6568 0.2209 0.1447
Si ×1 at 0.1973 0.4828 0.6415
Si ×1 at 0.2728 0.5299 0.9692
Si ×1 at 0.5680 0.1785 0.8057
Si ×1 at 0.4805 0.1350 0.4868
Si ×1 at 0.3373 0.5870 0.2801
Volume 275.5 Å³ per formula unit, formation energy -0.84 eV per formula unit

### ZnSb2O4
Space group P1 (No. 1), 14 atoms in the conventional cell
Cell: a = 6.136 Å, b = 6.393 Å, c = 7.287 Å, α = 75.09 °, β = 70.03 °, γ = 66.18 °
Zn ×1 at 0.0787 0.7463 0.1526
Zn ×1 at 0.6174 0.6289 0.0351
Sb ×1 at 0.3468 0.2109 0.2530
Sb ×1 at 0.3451 0.1589 0.7968
Sb ×1 at 0.9840 0.8086 0.6654
Sb ×1 at 0.7256 0.5704 0.4821
O ×1 at 0.3811 0.5006 0.2440
O ×1 at 0.0157 0.2875 0.4390
O ×1 at 0.7878 0.6747 0.1925
O ×1 at 0.2490 0.3431 0.0040
O ×1 at 0.8784 0.8194 0.4355
O ×1 at 0.8416 0.5645 0.7776
O ×1 at 0.3029 0.8878 0.9763
O ×1 at 0.6959 0.0485 0.7962
Volume 121.7 Å³ per formula unit, formation energy -10.22 eV per formula unit